## Relaxed crystal structures (calculated, ±0.03 eV/atom)

NaLi2FeF6
Space group Fm-3m (No. 225), 40 atoms in the conventional cell
Cell: a = 8.048 Å
Na ×4 at 0.0000 0.0000 0.0000; neighbours 6 F at 2.12 Å
Li ×8 at 0.7500 0.2500 0.2500
Fe ×4 at 0.5000 0.0000 0.0000; neighbours 6 F at 1.90 Å
F ×24 at 0.5000 0.0000 0.2366; neighbours 1 Fe at 1.90 Å, 1 Na at 2.12 Å
Volume 130.3 Å³ per formula unit, formation energy -2.654 eV/atom

Ag2O3
Space group Fdd2 (No. 43), 40 atoms in the conventional cell
Cell: a = 10.399 Å, b = 12.732 Å, c = 3.703 Å
Ag ×16 at 0.6174 0.2964 0.5008; neighbours 5 O at 1.95–2.72 Å
O ×16 at 0.2664 0.5828 0.6324; neighbours 4 Ag at 2.00–2.72 Å
O ×8 at 0.5000 0.5000 0.4131; neighbours 2 Ag at 1.95 Å
Volume 61.3 Å³ per formula unit, formation energy 0.069 eV/atom

Bi4Ta3O14
Space group C2 (No. 5), 84 atoms in the conventional cell
Cell: a = 13.040 Å, b = 7.565 Å, c = 12.024 Å, β = 101.87 °
Ta ×4 at 0.2452 0.8910 0.9875; neighbours 6 O at 1.93–2.05 Å
Ta ×4 at 0.7499 0.1042 0.5056; neighbours 6 O at 1.89–2.08 Å
Ta ×2 at 0.5000 0.6556 0.0000; neighbours 6 O at 1.95–2.00 Å
Ta ×2 at 0.5000 0.3541 0.5000; neighbours 6 O at 1.92–2.05 Å
Bi ×4 at 0.3801 0.6352 0.2822; neighbours 7 O at 2.16–2.45 Å
Bi ×4 at 0.6108 0.3505 0.2239; neighbours 7 O at 2.19–2.71 Å
Bi ×4 at 0.3755 0.0936 0.2398; neighbours 8 O at 2.12–2.92 Å
Bi ×4 at 0.6108 0.8699 0.2536; neighbours 8 O at 2.16–2.76 Å
O ×4 at 0.7049 0.1422 0.9672; neighbours 2 Ta at 1.96–2.05 Å, 1 Bi at 2.52 Å
O ×4 at 0.2943 0.8642 0.5340; neighbours 2 Ta at 1.93–2.06 Å, 1 Bi at 2.60 Å
O ×4 at 0.3871 0.8273 0.9584; neighbours 2 Ta at 1.95–2.01 Å, 1 Bi at 2.58 Å
O ×4 at 0.6100 0.1816 0.5209; neighbours 2 Ta at 1.92–1.96 Å, 1 Bi at 2.92 Å
O ×4 at 0.4976 0.6515 0.8333; neighbours 1 Ta at 2.00 Å, 3 Bi at 2.28–2.69 Å
O ×4 at 0.5031 0.3825 0.6645; neighbours 1 Ta at 1.98 Å, 3 Bi at 2.21–2.80 Å
O ×4 at 0.2964 0.8499 0.1575; neighbours 1 Ta at 2.04 Å, 3 Bi at 2.24–2.70 Å
O ×4 at 0.7156 0.1671 0.3333; neighbours 1 Ta at 2.08 Å, 3 Bi at 2.19–2.70 Å
O ×4 at 0.2092 0.9364 0.8259; neighbours 1 Ta at 1.93 Å, 3 Bi at 2.16–2.87 Å
O ×4 at 0.7983 0.0624 0.6625; neighbours 1 Ta at 1.89 Å, 3 Bi at 2.28–2.77 Å
O ×4 at 0.5172 0.0933 0.1803; neighbours 3 Bi at 2.12–2.30 Å
O ×4 at 0.4690 0.8765 0.3363; neighbours 3 Bi at 2.19–2.27 Å
O ×4 at 0.1084 0.9662 0.0096; neighbours 2 Ta at 1.94–2.00 Å, 1 Bi at 2.71 Å
O ×4 at 0.8894 0.0496 0.4663; neighbours 2 Ta at 2.01–2.05 Å, 1 Bi at 2.28 Å
Volume 290.2 Å³ per formula unit, formation energy -2.096 eV/atom

* * *

## Relaxed crystal structures (±1.2 kcal/mol per atom)

### ErCu2In
Space group Fm-3m (No. 225), 16 atoms in the conventional cell
Cell: a = 6.519 Å
Er ×4 at 0.0000 0.0000 0.5000; neighbours 8 Cu at 2.82 Å, 6 In at 3.26 Å, 12 Er at 4.61 Å
In ×4 at 0.0000 0.5000 0.5000; neighbours 8 Cu at 2.82 Å, 6 Er at 3.26 Å
Cu ×8 at 0.7500 0.7500 0.7500; neighbours 4 Er at 2.82 Å, 4 In at 2.82 Å, 6 Cu at 3.26 Å
Volume 69.3 Å³ per formula unit, formation energy -39 kcal/mol

---

### SnTe
Space group Pm-3m (No. 221), 2 atoms in the conventional cell
Cell: a = 3.818 Å
Sn ×1 at 0.5000 0.5000 0.5000; neighbours 8 Te at 3.31 Å
Te ×1 at 0.0000 0.0000 0.0000; neighbours 8 Sn at 3.31 Å
Volume 55.7 Å³ per formula unit, formation energy -4 kcal/mol

---

### Li2VO2F
Space group P1 (No. 1), 24 atoms in the conventional cell
Cell: a = 2.931 Å, b = 7.830 Å, c = 10.106 Å, α = 109.84 °, β = 90.19 °, γ = 100.59 °
Li ×1 at 0.9425 0.8740 0.2908; neighbours 3 O at 1.86–2.42 Å, 2 F at 2.06–2.19 Å
Li ×1 at 0.9221 0.8458 0.7877; neighbours 3 F at 1.93–2.03 Å, 3 O at 2.07–2.24 Å
Li ×1 at 0.5775 0.1530 0.9534; neighbours 3 F at 1.96–1.98 Å, 3 O at 2.14–2.26 Å
Li ×1 at 0.5736 0.1390 0.4394; neighbours 4 O at 1.87–2.31 Å, 2 F at 2.08–2.10 Å
Li ×1 at 0.0768 0.1546 0.6977; neighbours 3 F at 1.89–2.05 Å, 3 O at 2.16–2.29 Å
Li ×1 at 0.4206 0.8427 0.5381; neighbours 3 F at 1.96–2.07 Å, 3 O at 2.13–2.23 Å
Li ×1 at 0.4432 0.8875 0.0560; neighbours 2 O at 1.83–2.34 Å, 2 F at 1.96 Å
Li ×1 at 0.0678 0.1336 0.2247; neighbours 5 O at 1.87–2.40 Å, 1 F at 2.28 Å
V ×1 at 0.7495 0.4990 0.8688; neighbours 5 O at 1.96–2.01 Å, 1 F at 2.09 Å, 2 V at 2.86 Å
V ×1 at 0.7408 0.4955 0.3783; neighbours 6 O at 1.99–2.06 Å, 1 V at 2.82 Å
V ×1 at 0.2473 0.4998 0.6260; neighbours 6 O at 1.97–2.03 Å, 2 V at 2.86 Å
V ×1 at 0.2555 0.4845 0.1330; neighbours 4 O at 1.89–2.00 Å, 2 F at 2.10 Å, 1 V at 2.82 Å
O ×1 at 0.6659 0.3414 0.1661; neighbours 3 V at 1.89–2.06 Å, 3 Li at 2.14–2.40 Å
O ×1 at 0.6705 0.3445 0.6685; neighbours 3 V at 1.96–2.03 Å, 3 Li at 2.16–2.31 Å
O ×1 at 0.8238 0.6545 0.5849; neighbours 3 V at 2.02 Å, 3 Li at 2.07–2.23 Å
O ×1 at 0.1807 0.3597 0.9240; neighbours 3 V at 2.00 Å, 3 Li at 2.25–2.29 Å
O ×1 at 0.3263 0.6546 0.8341; neighbours 3 V at 2.00–2.03 Å, 3 Li at 2.23–2.34 Å
O ×1 at 0.1717 0.3498 0.4235; neighbours 3 V at 1.97–2.00 Å, 3 Li at 2.12–2.24 Å
O ×1 at 0.3084 0.6413 0.3305; neighbours 3 V at 1.94–2.01 Å, 2 Li at 2.13–2.42 Å
O ×1 at 0.5005 0.9948 0.2478; neighbours 6 Li at 1.83–1.88 Å
F ×1 at 0.8370 0.6499 0.0854; neighbours 3 V at 2.09 Å, 1 Li at 2.19 Å
F ×1 at 0.5012 0.0044 0.7494; neighbours 6 Li at 1.98–2.07 Å
F ×1 at 0.9969 0.9953 0.5074; neighbours 6 Li at 1.89–2.10 Å
F ×1 at 1.0000 0.0008 0.9845; neighbours 6 Li at 1.93–2.28 Å
Volume 53.5 Å³ per formula unit, formation energy -365 kcal/mol